Crystal structures (computed, machine-learned potential, ±5 kJ/mol per atom)

### Na7Mn4Fe8P12O48
Space group P1 (No. 1), 79 atoms in the conventional cell
Cell: a = 9.189 Å, b = 9.191 Å, c = 11.891 Å, α = 68.94 °, β = 68.87 °, γ = 85.58 °
Na: neighbours 7 to 8 O at 2.29–2.99 Å
Mn: neighbours 6 O at 2.13–2.30 Å
Fe: neighbours 6 O at 1.92–2.25 Å
P: neighbours 4 O at 1.52–1.57 Å
O: neighbours 1 P at 1.52–1.57 Å, 0 to 1 Mn at 2.13–2.30 Å, 0 to 2 Na at 2.29–2.99 Å, 0 to 2 Fe at 1.92–2.25 Å
Volume 872.6 Å³ per formula unit, formation energy −18255 kJ/mol

### Na2Mn2FeP3O12
Space group C2 (No. 5), 80 atoms in the conventional cell
Cell: a = 11.925 Å, b = 12.532 Å, c = 6.491 Å, β = 114.28 °
Na ×2 at 0.5000 0.5304 0.5000; neighbours 6 O at 2.33–2.68 Å
Na ×2 at 0.5000 0.4874 0.0000; neighbours 8 O at 2.50–2.80 Å
Na ×4 at 0.5003 0.0008 0.2494; neighbours 8 O at 2.28–3.03 Å
Mn ×4 at 0.7801 0.1537 0.1092; neighbours 6 O at 2.02–2.26 Å
Mn ×2 at 0.5000 0.7697 0.0000; neighbours 6 O at 2.20 Å
Mn ×2 at 0.5000 0.2292 0.5000; neighbours 6 O at 2.17–2.28 Å
Fe ×4 at 0.2219 0.8409 0.3836; neighbours 6 O at 1.94–2.12 Å
P ×4 at 0.7660 0.8903 0.1255; neighbours 4 O at 1.53–1.56 Å
P ×4 at 0.2353 0.1073 0.3789; neighbours 4 O at 1.52–1.56 Å
P ×2 at 0.5000 0.7892 0.5000; neighbours 4 O at 1.53 Å
P ×2 at 0.5000 0.2151 0.0000; neighbours 4 O at 1.51–1.56 Å
O ×4 at 0.3295 0.3274 0.3525; neighbours 1 P at 1.56 Å, 1 Fe at 2.05 Å, 1 Mn at 2.23 Å
O ×4 at 0.6552 0.6571 0.1479; neighbours 1 P at 1.54 Å, 2 Mn at 2.11–2.21 Å, 1 Na at 2.72 Å
O ×4 at 0.6301 0.9042 0.0745; neighbours 1 P at 1.53 Å, 1 Mn at 2.21 Å, 2 Na at 2.37–2.57 Å
O ×4 at 0.3704 0.0976 0.4228; neighbours 1 P at 1.52 Å, 1 Mn at 2.17 Å, 2 Na at 2.38–2.56 Å
O ×4 at 0.3976 0.8653 0.4962; neighbours 1 P at 1.54 Å, 1 Fe at 1.94 Å, 2 Na at 2.33–2.93 Å
O ×4 at 0.5951 0.1419 0.9771; neighbours 1 P at 1.51 Å, 1 Mn at 2.02 Å, 2 Na at 2.28–3.03 Å
O ×4 at 0.7774 0.8267 0.9315; neighbours 1 P at 1.54 Å, 1 Fe at 2.06 Å, 1 Mn at 2.26 Å
O ×4 at 0.2249 0.1785 0.5647; neighbours 1 P at 1.55 Å, 1 Fe at 2.12 Å, 1 Mn at 2.16 Å
O ×4 at 0.8380 0.9943 0.1535; neighbours 1 P at 1.53 Å, 1 Mn at 2.09 Å, 2 Na at 2.33–2.51 Å
O ×4 at 0.1775 0.9958 0.3784; neighbours 1 P at 1.56 Å, 1 Fe at 2.01 Å, 2 Na at 2.50–2.58 Å
O ×4 at 0.4617 0.7191 0.2887; neighbours 1 P at 1.53 Å, 2 Mn at 2.15–2.20 Å, 1 Na at 2.68 Å
O ×4 at 0.5483 0.2884 0.2139; neighbours 1 P at 1.56 Å, 1 Fe at 2.01 Å, 1 Mn at 2.28 Å, 1 Na at 2.80 Å
Volume 221.1 Å³ per formula unit, formation energy −4755 kJ/mol

### NaMnFeP2O8
Space group P1 (No. 1), 78 atoms in the conventional cell
Cell: a = 8.581 Å, b = 10.869 Å, c = 12.753 Å, α = 65.72 °, β = 89.10 °, γ = 78.42 °
Na: neighbours 5 to 6 O at 2.20–3.05 Å
Mn: neighbours 4 to 5 O at 1.66–2.19 Å
Fe: neighbours 4 to 6 O at 1.67–2.51 Å
P: neighbours 3 to 4 O at 1.47–1.66 Å
O: neighbours 0 to 2 P at 1.47–1.66 Å, 0 to 2 Mn at 1.66–2.19 Å, 0 to 2 Fe at 1.67–2.51 Å, 0 to 2 Na at 2.20–3.05 Å
Volume 176.5 Å³ per formula unit, formation energy −2591 kJ/mol

### Mn3Fe3Nb2O16
Space group P1 (No. 1), 24 atoms in the conventional cell
Cell: a = 5.745 Å, b = 5.809 Å, c = 9.165 Å, α = 91.72 °, β = 90.68 °, γ = 119.32 °
Mn ×1 at 0.8229 0.6543 0.7872; neighbours 6 O at 1.85–1.98 Å
Mn ×1 at 0.1714 0.8318 0.2863; neighbours 6 O at 1.84–1.98 Å
Mn ×1 at 0.6627 0.8314 0.2855; neighbours 6 O at 1.84–1.98 Å
Nb ×1 at 0.6831 0.3542 0.5014; neighbours 6 O at 1.89–2.20 Å
Nb ×1 at 0.3274 0.6613 0.0028; neighbours 6 O at 1.89–2.12 Å
Fe ×1 at 0.3265 0.1550 0.7836; neighbours 6 O at 1.95–2.03 Å
Fe ×1 at 0.8215 0.1578 0.7856; neighbours 6 O at 1.80–2.11 Å
Fe ×1 at 0.1691 0.3341 0.2865; neighbours 6 O at 1.95–2.02 Å
O ×1 at 0.3401 0.1667 0.4058; neighbours 1 Nb at 1.91 Å, 1 Mn at 1.98 Å, 1 Fe at 2.02 Å
O ×1 at 0.5395 0.0413 0.6606; neighbours 2 Fe at 1.80–2.00 Å, 1 Nb at 2.20 Å
O ×1 at 0.6838 0.3399 0.8918; neighbours 2 Fe at 1.86–2.02 Å, 1 Mn at 1.89 Å
O ×1 at 0.9708 0.9785 0.6898; neighbours 2 Fe at 1.85–1.95 Å, 1 Mn at 1.90 Å
O ×1 at 0.9914 0.9845 0.1888; neighbours 2 Mn at 1.89 Å, 1 Fe at 1.95 Å
O ×1 at 0.8317 0.1687 0.4022; neighbours 1 Nb at 1.89 Å, 1 Mn at 1.98 Å, 1 Fe at 2.02 Å
O ×1 at 0.5230 0.4808 0.6645; neighbours 1 Mn at 1.85 Å, 1 Fe at 2.03 Å, 1 Nb at 2.06 Å
O ×1 at 0.9658 0.5006 0.6634; neighbours 1 Mn at 1.85 Å, 1 Nb at 2.02 Å, 1 Fe at 2.11 Å
O ×1 at 0.1524 0.3275 0.9023; neighbours 1 Nb at 1.89 Å, 2 Fe at 1.95–2.03 Å
O ×1 at 0.8401 0.6749 0.3970; neighbours 1 Nb at 1.92 Å, 2 Mn at 1.96 Å
O ×1 at 0.0416 0.5357 0.1637; neighbours 1 Mn at 1.84 Å, 1 Fe at 2.02 Å, 1 Nb at 2.09 Å
O ×1 at 0.4920 0.5335 0.1636; neighbours 1 Mn at 1.84 Å, 1 Fe at 2.02 Å, 1 Nb at 2.08 Å
O ×1 at 0.3489 0.6899 0.3939; neighbours 2 Mn at 1.88 Å, 1 Fe at 2.02 Å
O ×1 at 0.1639 0.8289 0.9015; neighbours 1 Nb at 1.90 Å, 1 Mn at 1.98 Å, 1 Fe at 2.01 Å
O ×1 at 0.4785 0.9612 0.1717; neighbours 2 Mn at 1.89 Å, 1 Nb at 2.12 Å
O ×1 at 0.6554 0.8143 0.9053; neighbours 1 Nb at 1.89 Å, 1 Mn at 1.95 Å, 1 Fe at 2.09 Å
Volume 266.4 Å³ per formula unit, formation energy −4466 kJ/mol

### Mn2FeNbO6
Space group R3 (No. 146), 30 atoms in the conventional cell
Cell: a = 5.242 Å, c = 13.865 Å
Mn ×3 at 0.6667 0.3333 0.8315; neighbours 6 O at 2.08–2.31 Å
Mn ×3 at 0.3333 0.6667 0.6705; neighbours 6 O at 2.12–2.24 Å
Nb ×3 at 0.3333 0.6667 0.8863; neighbours 6 O at 1.91–2.09 Å
Fe ×3 at 0.0000 0.0000 0.7220; neighbours 6 O at 1.93–2.15 Å
O ×9 at 0.9906 0.3755 0.9520; neighbours 1 Nb at 1.91 Å, 2 Mn at 2.12–2.31 Å, 1 Fe at 2.15 Å
O ×9 at 0.2971 0.3516 0.7861; neighbours 1 Fe at 1.93 Å, 2 Mn at 2.08–2.24 Å, 1 Nb at 2.09 Å
Volume 110.0 Å³ per formula unit, formation energy −2199 kJ/mol
Same arrangement of atoms: Mg2CoWO6, Li2ZrTeO6, Mn2FeTaO6, Na2TlHgF6

### Mn2Fe3NbP6O24
Space group R3 (No. 146), 108 atoms in the conventional cell
Cell: a = 8.566 Å, c = 20.911 Å
Mn ×3 at 0.3333 0.6667 0.6708; neighbours 6 O at 2.16–2.30 Å
Mn ×3 at 0.3333 0.6667 0.1676; neighbours 6 O at 2.20 Å
Nb ×3 at 0.3333 0.6667 0.5219; neighbours 6 O at 1.89–2.03 Å
Fe ×3 at 0.3333 0.6667 0.8136; neighbours 6 O at 1.90–2.07 Å
Fe ×3 at 0.3333 0.6667 0.0221; neighbours 6 O at 1.92–2.08 Å
Fe ×3 at 0.3333 0.6667 0.3108; neighbours 6 O at 1.92–2.05 Å
P ×9 at 0.6660 0.6310 0.0807; neighbours 4 O at 1.50–1.58 Å
P ×9 at 0.2897 0.2929 0.2506; neighbours 4 O at 1.51–1.58 Å
O ×9 at 0.3279 0.4670 0.9780; neighbours 1 P at 1.51 Å, 1 Fe at 1.92 Å
O ×9 at 0.8325 0.8183 0.0784; neighbours 1 P at 1.52 Å, 1 Fe at 2.07 Å, 1 Mn at 2.16 Å
O ×9 at 0.3411 0.8588 0.4745; neighbours 1 P at 1.58 Å, 1 Nb at 1.89 Å
O ×9 at 0.4954 0.6414 0.0907; neighbours 1 P at 1.52 Å, 1 Fe at 2.08 Å, 1 Mn at 2.20 Å
O ×9 at 0.5332 0.8565 0.8572; neighbours 1 P at 1.51 Å, 1 Fe at 1.90 Å
O ×9 at 0.4868 0.3224 0.2542; neighbours 1 P at 1.58 Å, 1 Nb at 2.03 Å, 1 Mn at 2.30 Å
O ×9 at 0.3107 0.4806 0.2445; neighbours 1 P at 1.53 Å, 1 Fe at 2.05 Å, 1 Mn at 2.20 Å
O ×9 at 0.5302 0.6684 0.3558; neighbours 1 P at 1.50 Å, 1 Fe at 1.92 Å
Volume 443.0 Å³ per formula unit, formation energy −8331 kJ/mol
Same arrangement of atoms: CoNi2Ti3P6O24, Cr2Fe3VP6O24, Ni2CrFe3P6O24, Ni2Fe3SbP6O24

### Nd2MnFe3Si4
Space group P-4m2 (No. 115), 10 atoms in the conventional cell
Cell: a = 3.976 Å, c = 10.058 Å
Nd ×2 at 0.5000 0.0000 0.7434; neighbours 10 Si at 3.09–3.88 Å, 6 Fe at 3.15–3.26 Å, 2 Mn at 3.26 Å, 4 Nd at 3.98 Å
Mn ×1 at 0.5000 0.5000 0.0000; neighbours 4 Si at 2.38 Å, 4 Fe at 2.81 Å, 4 Nd at 3.26 Å
Fe ×1 at 0.0000 0.0000 0.5000; neighbours 4 Si at 2.30 Å, 4 Fe at 2.81 Å, 4 Nd at 3.15 Å
Fe ×1 at 0.0000 0.0000 0.0000; neighbours 4 Si at 2.38 Å, 4 Mn at 2.81 Å, 4 Nd at 3.26 Å
Fe ×1 at 0.5000 0.5000 0.5000; neighbours 4 Si at 2.30 Å, 4 Fe at 2.81 Å, 4 Nd at 3.15 Å
Si ×2 at 0.0000 0.5000 0.8704; neighbours 2 Mn at 2.38 Å, 2 Fe at 2.38 Å, 1 Si at 2.57 Å, 5 Nd at 3.09–3.88 Å
Si ×2 at 0.5000 0.0000 0.3854; neighbours 4 Fe at 2.30 Å, 1 Si at 2.57 Å, 5 Nd at 3.10–3.60 Å
Volume 159.0 Å³ per formula unit, formation energy −590 kJ/mol
Same arrangement of atoms: Nd2RuRh3Si4, Ce2RuCo3Ge4

### Ni2Mn3FeP6O24
Space group P1 (No. 1), 36 atoms in the conventional cell
Cell: a = 8.217 Å, b = 8.291 Å, c = 8.332 Å, α = 60.52 °, β = 61.25 °, γ = 61.12 °
Mn ×1 at 0.1425 0.1426 0.1402; neighbours 6 O at 1.81–1.92 Å
Mn ×1 at 0.3577 0.3587 0.3591; neighbours 6 O at 1.82–1.93 Å
Mn ×1 at 0.6380 0.6441 0.6416; neighbours 6 O at 1.88–2.14 Å
Fe ×1 at 0.8576 0.8566 0.8581; neighbours 6 O at 1.90–2.07 Å
Ni ×1 at 0.0005 0.9991 0.0005; neighbours 6 O at 2.07–2.14 Å
Ni ×1 at 0.5021 0.4982 0.4987; neighbours 6 O at 2.03–2.13 Å
P ×1 at 0.0441 0.4550 0.7485; neighbours 4 O at 1.50–1.56 Å
P ×1 at 0.4500 0.7509 0.0493; neighbours 4 O at 1.48–1.56 Å
P ×1 at 0.7511 0.0448 0.4544; neighbours 4 O at 1.50–1.56 Å
P ×1 at 0.2511 0.9617 0.5394; neighbours 4 O at 1.52–1.55 Å
P ×1 at 0.5405 0.2521 0.9626; neighbours 4 O at 1.52–1.55 Å
P ×1 at 0.9612 0.5368 0.2474; neighbours 4 O at 1.52 Å
O ×1 at 0.1162 0.4888 0.3296; neighbours 1 P at 1.53 Å, 1 Mn at 1.82 Å
O ×1 at 0.3296 0.1168 0.4945; neighbours 1 P at 1.52 Å, 1 Mn at 1.82 Å
O ×1 at 0.0642 0.2517 0.9144; neighbours 1 P at 1.56 Å, 1 Mn at 1.92 Å, 1 Ni at 2.10 Å
O ×1 at 0.4930 0.3238 0.1215; neighbours 1 P at 1.52 Å, 1 Mn at 1.84 Å
O ×1 at 0.0142 0.6157 0.8048; neighbours 1 P at 1.50 Å, 1 Fe at 1.92 Å
O ×1 at 0.2477 0.4315 0.5861; neighbours 1 P at 1.56 Å, 1 Mn at 1.93 Å, 1 Ni at 2.11 Å
O ×1 at 0.2467 0.9157 0.0731; neighbours 1 P at 1.56 Å, 1 Mn at 1.90 Å, 1 Ni at 2.09 Å
O ×1 at 0.4310 0.5855 0.2529; neighbours 1 P at 1.56 Å, 1 Mn at 1.90 Å, 1 Ni at 2.08 Å
O ×1 at 0.1782 0.0074 0.3800; neighbours 1 P at 1.52 Å, 1 Mn at 1.84 Å
O ×1 at 0.5856 0.2470 0.4343; neighbours 1 P at 1.56 Å, 1 Mn at 1.91 Å, 1 Ni at 2.11 Å
O ×1 at 0.0919 0.9505 0.7376; neighbours 1 P at 1.53 Å, 1 Fe at 2.03 Å, 1 Ni at 2.13 Å
O ×1 at 0.3835 0.1774 0.0013; neighbours 1 P at 1.52 Å, 1 Mn at 1.83 Å
O ×1 at 0.6130 0.8101 0.0159; neighbours 1 P at 1.50 Å, 1 Fe at 1.90 Å
O ×1 at 0.9125 0.0687 0.2517; neighbours 1 P at 1.56 Å, 1 Mn at 1.92 Å, 1 Ni at 2.14 Å
O ×1 at 0.4139 0.7608 0.5493; neighbours 1 P at 1.55 Å, 1 Mn at 1.96 Å, 1 Ni at 2.13 Å
O ×1 at 0.8114 0.0132 0.6136; neighbours 1 P at 1.50 Å, 1 Fe at 1.91 Å
O ×1 at 0.5501 0.4164 0.7619; neighbours 1 P at 1.55 Å, 1 Mn at 1.96 Å, 1 Ni at 2.13 Å
O ×1 at 0.7408 0.0922 0.9506; neighbours 1 P at 1.53 Å, 1 Ni at 2.07 Å, 1 Fe at 2.07 Å
O ×1 at 0.7613 0.5425 0.4022; neighbours 1 P at 1.52 Å, 1 Ni at 2.03 Å, 1 Mn at 2.14 Å
O ×1 at 0.0146 0.3826 0.1654; neighbours 1 P at 1.52 Å, 1 Mn at 1.81 Å
O ×1 at 0.4747 0.6939 0.8936; neighbours 1 P at 1.48 Å, 1 Mn at 2.00 Å
O ×1 at 0.9547 0.7381 0.0878; neighbours 1 P at 1.53 Å, 1 Fe at 2.03 Å, 1 Ni at 2.08 Å
O ×1 at 0.6942 0.8806 0.4877; neighbours 1 P at 1.51 Å, 1 Mn at 1.88 Å
O ×1 at 0.8803 0.4884 0.6903; neighbours 1 P at 1.50 Å, 1 Mn at 1.89 Å
Volume 410.0 Å³ per formula unit, formation energy −7500 kJ/mol